# BaO with oxides of group 13 (computed, ±0.12 eV)

- B: reaction B2O3 + BaO ⟶ BaB2O4, reaction energy per formula unit formed -1.97 eV
- Al: reaction Al2O3 + BaO ⟶ BaAl2O4, reaction energy per formula unit formed -1.13 eV
- Ga: reaction Ga2O3 + BaO ⟶ BaGa2O4, reaction energy per formula unit formed -1.13 eV
- In: reaction In2O3 + BaO ⟶ BaIn2O4, reaction energy per formula unit formed -0.29 eV
- Tl: reaction Tl2O3 + BaO ⟶ Tl2BaO4, reaction energy per formula unit formed -0.74 eV


# BaO with oxides of the lanthanides (±3 kcal/mol)

- La: reaction La2O3 + BaO = BaLa2O4, reaction energy per formula unit formed -1 kcal/mol, change in volume 0.4 %
- Ce: reaction Ce2O3 + BaO = BaCe2O4, reaction energy per formula unit formed -4 kcal/mol, change in volume 0.4 %
- Pr: reaction Pr2O3 + BaO = BaPr2O4, reaction energy per formula unit formed -4 kcal/mol, change in volume -6.8 %
- Nd: reaction Nd2O3 + BaO = BaNd2O4, reaction energy per formula unit formed -4 kcal/mol, change in volume -6.8 %
- Sm: reaction Sm2O3 + BaO = BaSm2O4, reaction energy per formula unit formed -5 kcal/mol, change in volume -6.8 %
- Eu: reaction Eu2O3 + BaO = BaEu2O4, reaction energy per formula unit formed -4 kcal/mol, change in volume -6.7 %
- Gd: reaction Gd2O3 + BaO = BaGd2O4, reaction energy per formula unit formed -5 kcal/mol, change in volume -6.9 %
- Tb: reaction Tb2O3 + BaO = BaTb2O4, reaction energy per formula unit formed -6 kcal/mol, change in volume -6.9 %
- Dy: reaction Dy2O3 + BaO = BaDy2O4, reaction energy per formula unit formed -7 kcal/mol, change in volume -6.8 %
- Ho: reaction Ho2O3 + BaO = BaHo2O4, reaction energy per formula unit formed -7 kcal/mol, change in volume -6.9 %
- Er: reaction Er2O3 + BaO = BaEr2O4, reaction energy per formula unit formed -7 kcal/mol, change in volume -7.0 %
- Tm: reaction Tm2O3 + BaO = BaTm2O4, reaction energy per formula unit formed -8 kcal/mol, change in volume -7.1 %
- Lu: reaction Lu2O3 + BaO = BaLu2O4, reaction energy per formula unit formed -6 kcal/mol, change in volume -7.4 %


# OsO2 with oxides of the alkaline earth metals (±8 kJ/mol)

| element | reaction | reaction energy per formula unit formed (kJ/mol) |
| --- | --- | --- |
| Ca | CaO + OsO2 ⟶ CaOsO3 | -15 |
| Sr | SrO + OsO2 ⟶ SrOsO3 | -50 |
| Ba | BaO + OsO2 ⟶ BaOsO3 | -81 |


# WO2 with oxides of the alkaline earth metals (±0.2 eV)

Mg: reaction 2 MgO + 3 WO2 = Mg2W3O8; energy per formula unit of product 0.14 eV. Ca: reaction 2 CaO + 3 WO2 = Ca2W3O8; energy per formula unit of product −0.96 eV. Ba: reaction 2 BaO + 3 WO2 = Ba2W3O8; energy per formula unit of product −1.85 eV.


# WO3 with oxides of the alkaline earth metals (±3 kcal/mol)

- Ca: reaction 2 CaO + WO3 ⟶ Ca2WO5, reaction energy per formula unit formed -38 kcal/mol
- Sr: reaction 2 SrO + WO3 ⟶ Sr2WO5, reaction energy per formula unit formed -60 kcal/mol
- Ba: reaction 2 BaO + WO3 ⟶ Ba2WO5, reaction energy per formula unit formed -79 kcal/mol


# WO3 with oxides of the alkaline earth metals (±5 kcal/mol)

element: Ca, Sr, Ba
reaction: 3 CaO + 2 WO3 -> Ca3W2O9, 3 SrO + 2 WO3 -> Sr3W2O9, 3 BaO + 2 WO3 -> Ba3W2O9
energy per formula unit of product (kcal/mol): -38, -93, -140